## Reactions of Fe2O3 with oxides of the alkali metals (computed, ±6 kJ/mol)

| element | reaction | energy per formula unit of product (kJ/mol) |
| --- | --- | --- |
| Li | Li2O + Fe2O3 ⟶ 2 LiFeO2 | -46 |
| Na | Na2O + Fe2O3 ⟶ 2 NaFeO2 | -83 |
| K | K2O + Fe2O3 ⟶ 2 KFeO2 | -104 |
| Rb | Rb2O + Fe2O3 ⟶ 2 RbFeO2 | -115 |
| Cs | Cs2O + Fe2O3 ⟶ 2 CsFeO2 | -111 |


## Reactions of Gd2Se3 with selenides of the alkali metals (±3 kcal/mol)

| element | reaction | energy per formula unit of product (kcal/mol) |
| --- | --- | --- |
| Li | Li2Se + Gd2Se3 = 2 LiGdSe2 | -3 |
| Na | Na2Se + Gd2Se3 = 2 NaGdSe2 | -11 |
| Rb | Rb2Se + Gd2Se3 = 2 RbGdSe2 | -16 |